Lowest-energy products of mixtures of solids, 0 K (computed, machine-learned potential)

Mg3N2 + 2 Dy = 3 Mg + 2 DyN
Formation energies (kcal/mol): Mg3N2 -104.6; Dy 0.0; Mg 0.0; DyN -86.2.
ΔE = 3×(0.0) + 2×(-86.2) − 1×(-104.6) − 2×(0.0) ≈ -68 ± 14 kcal/mol

Dy2Te3 + Cd: no products of lower energy found

18 Tb2Te3 + 6 SiTe2 = 6 Si + 7 Tb5Te9 + TbTe3
Formation energies (kcal/mol): Tb2Te3 -188.1; SiTe2 1.8; Si 0.0; Tb5Te9 -485.0; TbTe3 -101.2.
ΔE = 6×(0.0) + 7×(-485.0) + 1×(-101.2) − 18×(-188.1) − 6×(1.8) ≈ -121 ± 40 kcal/mol

Pr2S3 + 2 Ce = Pr + 2 CeS + PrS
Formation energies (kcal/mol): Pr2S3 -279.8; Ce 0.0; Pr 0.0; CeS -109.6; PrS -109.0.
ΔE = 1×(0.0) + 2×(-109.6) + 1×(-109.0) − 1×(-279.8) − 2×(0.0) ≈ -48 ± 6 kcal/mol

6 P2Se5 + 20 Rh = Rh3Se8 + 5 RhSe2 + 12 RhPSe
Formation energies (kcal/mol): P2Se5 -6.2; Rh 0.0; Rh3Se8 -117.3; RhSe2 -34.9; RhPSe -51.2.
ΔE = 1×(-117.3) + 5×(-34.9) + 12×(-51.2) − 6×(-6.2) − 20×(0.0) ≈ -869 ± 40 kcal/mol

CaCl2 + PmCl3: no products of lower energy found

SrO + EuO: no products of lower energy found

2 TlF3 + 4 KF = K3TlF6 + KTlF4
Formation energies (kcal/mol): TlF3 -175; KF -136; K3TlF6 -606; KTlF4 -325.
ΔE = 1×(-606) + 1×(-325) − 2×(-175) − 4×(-136) = -37 ± 3 kcal/mol

PdF4 + HF: no products of lower energy found

Tl2S + Hg: no products of lower energy found


Mg3N2 + AlN: no products of lower energy found
Li2Se + Mn: no products of lower energy found
3 Sb2O5 + 10 Pr -> 6 Sb + 5 Pr2O3   -5935 ± 60 kJ/mol
SrTe + Pr: no products of lower energy found
GdN + Si3N4: no products of lower energy found
CrO3 + 2 Sc -> Cr + Sc2O3   -1336 ± 11 kJ/mol
TmBr3 + Cd: no products of lower energy found
ZrTe2 + Ce2Te3: no products of lower energy found
2 PbS2 + Tb2S3 -> S + 2 PbS + 2 TbS2   -29 ± 40 kJ/mol
Sm2O3 + 2 Ho -> 2 Sm + Ho2O3   -70 ± 13 kJ/mol


Reaction energies between solids at 0 K

2 Mg3N2 + 3 HfS2 → 6 MgS + Hf3N4   -792 ± 60 kJ/mol
2 CdF2 + ZrTe2 → 2 CdTe + ZrF4   -416 ± 30 kJ/mol
3 CdF2 + Lu2O3 → 3 CdO + 2 LuF3   -103 ± 20 kJ/mol
2 Al2Te3 + 3 HfF4 → 4 AlF3 + 3 HfTe2   -551 ± 70 kJ/mol


Lowest-energy products of mixtures of solids, 0 K

Mg3N2 + BN: no products of lower energy found
Ga2Se3 + Dy2Se3: no products of lower energy found
SrCl2 + Ba → Sr + BaCl2   −28 ± 8 kJ/mol
Dy2Te3 + ZrTe2: no products of lower energy found


Reaction energies between solids at 0 K

Mg3N2 + Nd2S3 = 3 MgS + 2 NdN   -14 ± 30 kJ/mol
3 ZnO + Gd2S3 = 3 ZnS + Gd2O3   -233 ± 20 kJ/mol


MgJN2, J = Ti, Zr and Hf, space group Pnma (No. 62) (±0.05 eV per atom)

MgTiN2: a 6.064 Å; b 4.251 Å; c 7.068 Å; volume per formula unit 45.5 Å³; formation energy -5.45 eV per formula unit. MgZrN2: a 6.408 Å; b 4.452 Å; c 7.386 Å; volume per formula unit 52.7 Å³; formation energy -5.85 eV per formula unit. MgHfN2: a 6.369 Å; b 4.415 Å; c 7.381 Å; volume per formula unit 51.9 Å³; formation energy -6.14 eV per formula unit.


MgLN2, L = Si, Ge, Sn and Pb, space group Pna2_1 (No. 33) (±0.05 eV/atom)

compound  a (Å)  b (Å)  c (Å)  L–N distance (Å)  formation energy from the elements (eV/atom)
MgSiN2    5.260  6.443  4.973  1.73              -1.345
MgGeN2    5.485  6.590  5.158  1.84              -0.732
MgSnN2    5.888  6.855  5.453  2.05              -0.487
MgPbN2    6.056  6.982  5.621  2.16              0.060


Bond lengths by coordination number

| bond | neighbours | average length, median (Å) | average length, middle 80% (Å) | crystals | example |
| --- | --- | --- | --- | --- | --- |
| Mg(II)–N | 4 | 2.15 | 2.08–2.20 | 22 | NaMgN |
| Ca(II)–N | 4 | 2.48 | 2.42–2.58 | 31 | Ca3N2 |
| Sr(II)–N | 4 | 2.64 | 2.53–2.69 | 13 | Sr3N2 |
| Ba(II)–N | 4 | 2.79 | 2.72–2.83 | 7 | Ba7HfN6 |